Crystal structures (calculated, ±5 kJ/mol per atom)

Mg2CeCu
Space group Fm-3m (No. 225), 16 atoms in the conventional cell
Cell: a = 7.022 Å
Ce ×4; neighbours 8 Mg at 3.04 Å, 6 Cu at 3.51 Å, 12 Ce at 4.97 Å
Mg ×8; neighbours 4 Cu at 3.04 Å, 4 Ce at 3.04 Å, 6 Mg at 3.51 Å
Cu ×4; neighbours 8 Mg at 3.04 Å, 6 Ce at 3.51 Å
Volume 86.6 Å³ per formula unit, formation energy 15 kJ/mol
Same arrangement of atoms: YPaRu2, YPaTc2, GdDyIr2, ThScTc2

CeP5N2O15
Space group Cc (No. 9), 92 atoms in the conventional cell
Cell: a = 8.266 Å, b = 11.464 Å, c = 13.006 Å, β = 92.60 °
Ce ×4; neighbours 8 O at 2.17–2.41 Å
P ×4; neighbours 4 O at 1.45–1.61 Å
P ×4; neighbours 4 O at 1.48–1.63 Å
P ×4; neighbours 4 O at 1.48–1.63 Å
P ×4; neighbours 4 O at 1.46–1.59 Å
P ×4; neighbours 4 O at 1.49–1.60 Å
N ×4; neighbours 1 O at 1.36 Å
N ×4
O ×4; neighbours 2 P at 1.55–1.63 Å
O ×4; neighbours 1 P at 1.49 Å, 1 Ce at 2.33 Å
O ×4; neighbours 2 P at 1.59 Å
O ×4; neighbours 1 P at 1.49 Å, 1 Ce at 2.41 Å
O ×4; neighbours 1 P at 1.49 Å, 1 Ce at 2.32 Å
O ×4; neighbours 1 N at 1.36 Å, 1 P at 1.59 Å
O ×4; neighbours 2 P at 1.55–1.61 Å
O ×4; neighbours 2 P at 1.55–1.63 Å
O ×4; neighbours 1 P at 1.48 Å, 1 Ce at 2.37 Å
O ×4; neighbours 1 P at 1.46 Å, 1 Ce at 2.41 Å
O ×4; neighbours 1 P at 1.45 Å
O ×4; neighbours 2 P at 1.58 Å
O ×4; neighbours 1 P at 1.48 Å, 1 Ce at 2.37 Å
O ×4; neighbours 1 P at 1.48 Å, 1 Ce at 2.39 Å
O ×4; neighbours 1 P at 1.50 Å, 1 Ce at 2.17 Å
Volume 307.8 Å³ per formula unit, formation energy -4272 kJ/mol

CsW3I3Cl4
Space group P31c (No. 159), 44 atoms in the conventional cell
Cell: a = 10.323 Å, c = 15.513 Å
Cs ×2; neighbours 6 I at 3.70–3.76 Å, 3 Cl at 4.36 Å
Cs ×2; neighbours 6 Cl at 3.82–4.06 Å, 6 I at 3.97–3.99 Å
W ×6; neighbours 4 Cl at 2.47–2.50 Å, 4 W at 2.60–2.63 Å, 1 I at 2.79 Å
W ×6; neighbours 4 Cl at 2.48–2.50 Å, 4 W at 2.60–2.63 Å, 1 I at 2.79 Å
I ×6; neighbours 1 W at 2.79 Å, 2 Cs at 3.76–3.99 Å
I ×6; neighbours 1 W at 2.79 Å, 2 Cs at 3.70–3.97 Å
Cl ×6; neighbours 3 W at 2.48–2.50 Å, 2 Cs at 4.06–4.36 Å
Cl ×2; neighbours 3 W at 2.48 Å
Cl ×2; neighbours 3 W at 2.47 Å
Cl ×6; neighbours 3 W at 2.48–2.50 Å, 1 Cs at 3.82 Å
Volume 357.9 Å³ per formula unit, formation energy -885 kJ/mol
Same arrangement of atoms: CsMo3I3Cl4

NaBaLaSeO6
Space group F-43m (No. 216), 40 atoms in the conventional cell
Cell: a = 8.240 Å
Ba ×4; neighbours 12 O at 2.93 Å
Na ×4; neighbours 12 O at 2.93 Å
La ×4; neighbours 6 O at 2.33 Å
Se ×4; neighbours 6 O at 1.79 Å
O ×24; neighbours 1 Se at 1.79 Å, 1 La at 2.33 Å, 2 Na at 2.93 Å, 2 Ba at 2.93 Å
Volume 139.8 Å³ per formula unit, formation energy -2168 kJ/mol
Same arrangement of atoms: KCaGdSeO6, NaSrYWO6, SrNdEuSbO6, BaCeEuNbO6

* * *

Crystal structure (±3 kJ/mol per atom)

### Mg6FeCO8
Space group Amm2 (No. 38), 32 atoms in the conventional cell
Cell: a = 9.011 Å, b = 5.861 Å, c = 5.773 Å
Mg ×2 at 0.0000 0.0000 0.9927
Mg ×2 at 0.0000 0.0000 0.4938
Mg ×8 at 0.2379 0.2508 0.7435
Fe ×2 at 0.5000 0.0000 0.9675
C ×2 at 0.5000 0.0000 0.4630
O ×4 at 0.2527 0.0000 0.9922
O ×4 at 0.2243 0.0000 0.4944
O ×4 at 0.5000 0.8180 0.3246
O ×4 at 0.0000 0.2506 0.7433
Volume 152.5 Å³ per formula unit, formation energy -3765 kJ/mol